Crystal structure (calculated, from a machine-learned potential, ±1.2 kcal/mol per atom)

TaOs3
Space group P6_3/mmc (No. 194), 8 atoms in the conventional cell
Cell: a = 5.556 Å, c = 4.432 Å
Ta ×2 at 0.6667 0.3333 0.2500; neighbours 12 Os at 2.74–2.78 Å, 6 Ta at 3.90 Å
Os ×6 at 0.3305 0.1652 0.7500; neighbours 8 Os at 2.73–2.80 Å, 4 Ta at 2.74–2.78 Å
Volume 59.2 Å³ per formula unit, formation energy -13 kcal/mol
Same arrangement of atoms: WTc3, Y3Th, YbAg3, LaNd3